Crystal structures (calculated, machine-learned potential, ±0.04 eV per atom)

FeBiO3
Space group Pnma (No. 62), 20 atoms in the conventional cell
Cell: a = 5.629 Å, b = 7.772 Å, c = 5.395 Å
Fe ×4 at 0.5000 0.0000 0.5000; neighbours 6 O at 2.02 Å
Bi ×4 at 0.9553 0.7500 0.4916; neighbours 8 O at 2.25–2.69 Å
O ×4 at 0.4740 0.2500 0.4026; neighbours 2 Fe at 2.02 Å, 2 Bi at 2.25–2.48 Å
O ×8 at 0.1977 0.5460 0.3080; neighbours 2 Fe at 2.02 Å, 3 Bi at 2.31–2.69 Å
Volume 59.0 Å³ per formula unit, formation energy -7.13 eV per formula unit

---

Th2P3O13
Space group P2_1 (No. 4), 36 atoms in the conventional cell
Cell: a = 6.638 Å, b = 7.105 Å, c = 11.080 Å, β = 105.86 °
Th ×2 at 0.9855 0.1540 0.2152; neighbours 8 O at 2.26–2.66 Å
Th ×2 at 0.2957 0.1694 0.7804; neighbours 8 O at 2.26–2.61 Å
P ×2 at 0.8691 0.1562 0.8616; neighbours 4 O at 1.51–1.55 Å
P ×2 at 0.9299 0.9430 0.5211; neighbours 4 O at 1.50–1.68 Å
P ×2 at 0.4864 0.1654 0.1323; neighbours 4 O at 1.51–1.55 Å
O ×2 at 0.6395 0.1552 0.7880; neighbours 1 P at 1.52 Å, 1 Th at 2.26 Å
O ×2 at 0.9831 0.3279 0.8243; neighbours 1 P at 1.55 Å, 2 Th at 2.38–2.52 Å
O ×2 at 0.8929 0.1555 0.0013; neighbours 1 P at 1.51 Å, 1 Th at 2.28 Å
O ×2 at 0.9906 0.9914 0.8225; neighbours 1 P at 1.55 Å, 2 Th at 2.45–2.54 Å
O ×2 at 0.8997 0.9200 0.3817; neighbours 1 P at 1.51 Å, 2 Th at 2.61–2.66 Å
O ×2 at 0.7707 0.1195 0.5356; neighbours 1 O at 1.34 Å, 1 P at 1.68 Å
O ×2 at 0.8666 0.7761 0.5856; neighbours 1 P at 1.50 Å, 1 Th at 2.33 Å
O ×2 at 0.1399 0.0178 0.5942; neighbours 1 P at 1.50 Å, 1 Th at 2.31 Å
O ×2 at 0.3879 0.1723 0.9921; neighbours 1 P at 1.51 Å, 1 Th at 2.26 Å
O ×2 at 0.6434 0.3293 0.1773; neighbours 1 P at 1.55 Å, 2 Th at 2.47–2.52 Å
O ×2 at 0.3192 0.1612 0.2020; neighbours 1 P at 1.52 Å, 1 Th at 2.26 Å
O ×2 at 0.6330 0.9932 0.1660; neighbours 1 P at 1.54 Å, 2 Th at 2.39–2.53 Å
O ×2 at 0.4278 0.5734 0.5226; neighbours 1 O at 1.34 Å
Volume 251.3 Å³ per formula unit, formation energy -51.85 eV per formula unit

---

HgC2O2F3
Space group C2/c (No. 15), 64 atoms in the conventional cell
Cell: a = 14.579 Å, b = 9.153 Å, c = 8.122 Å, β = 122.78 °
Hg ×8 at 0.4015 0.6609 0.1118; neighbours 3 O at 2.17–2.74 Å, 1 Hg at 2.51 Å
C ×8 at 0.7469 0.8891 0.2103; neighbours 2 O at 1.22–1.27 Å, 1 C at 1.54 Å
C ×8 at 0.6439 0.1193 0.5015; neighbours 3 F at 1.33 Å, 1 C at 1.54 Å
O ×8 at 0.7425 0.1813 0.8411; neighbours 1 C at 1.27 Å, 2 Hg at 2.17–2.74 Å
O ×8 at 0.8234 0.9631 0.2349; neighbours 1 C at 1.22 Å, 1 Hg at 2.61 Å
F ×8 at 0.4143 0.0032 0.5373; neighbours 1 C at 1.34 Å
F ×8 at 0.3289 0.1308 0.1305; neighbours 1 C at 1.33 Å
F ×8 at 0.5799 0.7685 0.9766; neighbours 1 C at 1.33 Å
Volume 113.9 Å³ per formula unit, formation energy -10.75 eV per formula unit

---

LiBiF2
Space group P1 (No. 1), 16 atoms in the conventional cell
Cell: a = 7.055 Å, b = 7.078 Å, c = 7.128 Å, α = 116.93 °, β = 105.69 °, γ = 105.51 °
Li ×1 at 0.8779 0.9239 0.7373; neighbours 4 F at 1.77–1.92 Å
Li ×1 at 0.1261 0.8555 0.0426; neighbours 4 F at 1.77–1.94 Å
Li ×1 at 0.8121 0.9563 0.0795; neighbours 4 F at 1.77–1.92 Å
Li ×1 at 0.1862 0.2663 0.1410; neighbours 4 F at 1.77–1.93 Å
Bi ×1 at 0.8247 0.5228 0.2188; neighbours 2 F at 2.23–2.48 Å
Bi ×1 at 0.1759 0.3868 0.6902; neighbours 2 F at 2.22–2.49 Å
Bi ×1 at 0.6964 0.3073 0.4831; neighbours 2 F at 2.22–2.49 Å
Bi ×1 at 0.3046 0.7845 0.6084; neighbours 2 F at 2.23–2.48 Å
F ×1 at 0.5872 0.9730 0.1393; neighbours 1 Li at 1.77 Å, 1 Bi at 2.22 Å
F ×1 at 0.4115 0.5442 0.3799; neighbours 1 Li at 1.77 Å, 1 Bi at 2.23 Å
F ×1 at 0.1151 0.1008 0.2853; neighbours 3 Li at 1.85–1.93 Å, 1 Bi at 2.49 Å
F ×1 at 0.8156 0.7126 0.8277; neighbours 3 Li at 1.85–1.94 Å, 1 Bi at 2.49 Å
F ×1 at 0.8834 0.1749 0.9902; neighbours 3 Li at 1.85–1.92 Å, 1 Bi at 2.48 Å
F ×1 at 0.1853 0.0125 0.8953; neighbours 3 Li at 1.85–1.92 Å, 1 Bi at 2.48 Å
F ×1 at 0.1638 0.6111 0.0240; neighbours 1 Li at 1.77 Å, 1 Bi at 2.22 Å
F ×1 at 0.8341 0.8678 0.4573; neighbours 1 Li at 1.77 Å, 1 Bi at 2.23 Å
Volume 68.0 Å³ per formula unit, formation energy -8.69 eV per formula unit

---

Ce3BSi2O10
Space group Pbca (No. 61), 128 atoms in the conventional cell
Cell: a = 7.158 Å, b = 23.136 Å, c = 9.819 Å
Ce ×8 at 0.4080 0.1821 0.2319; neighbours 9 O at 2.36–2.97 Å
Ce ×8 at 0.3248 0.6636 0.8652; neighbours 9 O at 2.37–2.73 Å
Ce ×8 at 0.6403 0.4279 0.4905; neighbours 8 O at 2.36–2.64 Å
Si ×8 at 0.6452 0.0783 0.3769; neighbours 4 O at 1.61–1.64 Å
Si ×8 at 0.1839 0.2791 0.0613; neighbours 4 O at 1.62–1.64 Å
B ×8 at 0.1538 0.5279 0.7549; neighbours 3 O at 1.34–1.42 Å
O ×8 at 0.0350 0.1725 0.6092; neighbours 1 Si at 1.62 Å, 3 Ce at 2.60–2.71 Å
O ×8 at 0.7979 0.7788 0.6042; neighbours 1 Si at 1.63 Å, 3 Ce at 2.36–2.69 Å
O ×8 at 0.8379 0.5077 0.3630; neighbours 1 B at 1.42 Å, 1 Si at 1.64 Å, 1 Ce at 2.64 Å
O ×8 at 0.5338 0.8994 0.5384; neighbours 1 Si at 1.61 Å, 3 Ce at 2.47–2.97 Å
O ×8 at 0.3272 0.1057 0.0487; neighbours 1 Si at 1.62 Å, 3 Ce at 2.44–2.59 Å
O ×8 at 0.2300 0.9186 0.2383; neighbours 1 B at 1.36 Å, 2 Ce at 2.37–2.44 Å
O ×8 at 0.6301 0.7107 0.8465; neighbours 1 Si at 1.63 Å, 3 Ce at 2.45–2.73 Å
O ×8 at 0.8512 0.6092 0.2270; neighbours 1 Si at 1.64 Å, 3 Ce at 2.41–2.54 Å
O ×8 at 0.1309 0.2879 0.5973; neighbours 1 Si at 1.64 Å, 3 Ce at 2.42–2.56 Å
O ×8 at 0.0749 0.9916 0.3699; neighbours 1 B at 1.34 Å, 2 Ce at 2.36–2.44 Å
Volume 203.3 Å³ per formula unit, formation energy -56.79 eV per formula unit

---

Li3Fe8B8O24
Space group P1 (No. 1), 43 atoms in the conventional cell
Cell: a = 5.145 Å, b = 8.988 Å, c = 11.106 Å, α = 113.24 °, β = 102.78 °, γ = 90.43 °
Li ×1 at 0.6564 0.9860 0.6285; neighbours 5 O at 1.89–2.39 Å
Li ×1 at 0.1004 0.7372 0.8364; neighbours 4 O at 1.89–2.23 Å
Li ×1 at 0.3361 0.0131 0.3634; neighbours 5 O at 1.89–2.34 Å
Fe ×1 at 0.6415 0.6461 0.6173; neighbours 5 O at 1.91–2.20 Å
Fe ×1 at 0.3939 0.0693 0.1249; neighbours 5 O at 1.87–2.07 Å
Fe ×1 at 0.8323 0.8401 0.3685; neighbours 5 O at 1.93–2.16 Å
Fe ×1 at 0.1097 0.4224 0.8687; neighbours 5 O at 1.91–2.01 Å
Fe ×1 at 0.8836 0.5646 0.1232; neighbours 5 O at 1.83–2.06 Å
Fe ×1 at 0.1563 0.1547 0.6190; neighbours 5 O at 1.93–2.20 Å
Fe ×1 at 0.3492 0.3584 0.3731; neighbours 5 O at 1.85–2.07 Å
Fe ×1 at 0.6078 0.9364 0.8704; neighbours 5 O at 1.86–2.04 Å
B ×1 at 0.6512 0.3042 0.6139; neighbours 3 O at 1.36–1.38 Å
B ×1 at 0.3884 0.3927 0.1197; neighbours 3 O at 1.33–1.40 Å
B ×1 at 0.8553 0.1831 0.3671; neighbours 3 O at 1.34–1.42 Å
B ×1 at 0.1065 0.0960 0.8655; neighbours 3 O at 1.35–1.41 Å
B ×1 at 0.1430 0.8236 0.6309; neighbours 3 O at 1.35–1.40 Å
B ×1 at 0.8877 0.8981 0.1247; neighbours 3 O at 1.36–1.40 Å
B ×1 at 0.3367 0.6916 0.3736; neighbours 3 O at 1.36–1.38 Å
B ×1 at 0.6072 0.6055 0.8756; neighbours 3 O at 1.36–1.40 Å
O ×1 at 0.1570 0.9292 0.1473; neighbours 1 B at 1.36 Å, 1 Fe at 1.87 Å, 1 Li at 2.18 Å
O ×1 at 0.2935 0.2855 0.1670; neighbours 1 B at 1.40 Å, 2 Fe at 1.91–2.07 Å
O ×1 at 0.2023 0.4762 0.0679; neighbours 1 B at 1.39 Å, 2 Fe at 1.94–2.01 Å
O ×1 at 0.4736 0.8320 0.3925; neighbours 1 B at 1.36 Å, 2 Li at 1.89–2.39 Å, 1 Fe at 1.93 Å
O ×1 at 0.4674 0.5797 0.4150; neighbours 1 B at 1.38 Å, 2 Fe at 1.92–2.06 Å
O ×1 at 0.5710 0.1636 0.3276; neighbours 1 B at 1.42 Å, 1 Li at 2.02 Å, 2 Fe at 2.05 Å
O ×1 at 0.9227 0.3356 0.6752; neighbours 1 B at 1.38 Å, 2 Fe at 1.98–2.01 Å
O ×1 at 0.6476 0.4111 0.1237; neighbours 1 B at 1.33 Å, 1 Fe at 1.83 Å
O ×1 at 0.7775 0.7829 0.1558; neighbours 1 B at 1.37 Å, 2 Fe at 1.95–2.16 Å
O ×1 at 0.0074 0.9252 0.5795; neighbours 1 B at 1.37 Å, 1 Li at 2.02 Å, 2 Fe at 2.04–2.13 Å
O ×1 at 0.0161 0.7095 0.6536; neighbours 1 B at 1.35 Å, 1 Li at 1.89 Å, 1 Fe at 1.91 Å
O ×1 at 0.7149 0.9878 0.0701; neighbours 1 B at 1.40 Å, 2 Fe at 1.94–2.02 Å
O ×1 at 0.2650 0.9978 0.9183; neighbours 1 B at 1.41 Å, 2 Fe at 1.97–2.07 Å, 1 Li at 2.23 Å
O ×1 at 0.9950 0.3076 0.3639; neighbours 1 B at 1.34 Å, 1 Fe at 1.85 Å
O ×1 at 0.9799 0.0696 0.4072; neighbours 1 B at 1.38 Å, 1 Li at 2.02 Å, 2 Fe at 2.04–2.14 Å
O ×1 at 0.2287 0.2078 0.8350; neighbours 1 B at 1.37 Å, 2 Fe at 1.95–2.20 Å
O ×1 at 0.3414 0.5904 0.8692; neighbours 1 B at 1.36 Å, 1 Li at 1.90 Å, 1 Fe at 1.91 Å
O ×1 at 0.0655 0.6599 0.3181; neighbours 1 B at 1.37 Å, 2 Fe at 1.98–2.00 Å
O ×1 at 0.4244 0.8465 0.6693; neighbours 1 B at 1.40 Å, 1 Li at 1.97 Å, 2 Fe at 2.04–2.08 Å
O ×1 at 0.5249 0.4127 0.5673; neighbours 1 B at 1.38 Å, 2 Fe at 2.00 Å
O ×1 at 0.5142 0.1633 0.5946; neighbours 1 B at 1.36 Å, 2 Li at 1.89–2.34 Å, 1 Fe at 1.93 Å
O ×1 at 0.7836 0.5125 0.9192; neighbours 1 B at 1.38 Å, 2 Fe at 1.97–2.06 Å
O ×1 at 0.7138 0.7182 0.8367; neighbours 1 B at 1.40 Å, 2 Fe at 1.95–2.20 Å, 1 Li at 2.00 Å
O ×1 at 0.8371 0.0712 0.8402; neighbours 1 B at 1.35 Å, 1 Fe at 1.86 Å, 1 Li at 2.14 Å
Volume 457.6 Å³ per formula unit, formation energy -92.91 eV per formula unit


Crystal structures (±5 kJ/mol per atom)

Ba2LaSbO6
Space group R-3 (No. 148), 30 atoms in the conventional cell
Cell: a = 6.108 Å, c = 14.751 Å
Ba ×6 at 0.3333 0.6667 0.4149
La ×3 at 0.0000 0.0000 0.0000
Sb ×3 at 0.3333 0.6667 0.1667
O ×18 at 0.2315 0.8670 0.0892
Volume 158.9 Å³ per formula unit, formation energy -2846 kJ/mol

Cs4SiSe4
Space group P-43n (No. 218), 72 atoms in the conventional cell
Cell: a = 14.040 Å
Cs ×8 at 0.3467 0.3467 0.3467
Cs ×24 at 0.3472 0.1368 0.0836
Si ×6 at 0.0000 0.2500 0.5000
Si ×2 at 0.0000 0.0000 0.0000
Se ×24 at 0.1013 0.1608 0.5909
Se ×8 at 0.5936 0.5936 0.5936
Volume 346.0 Å³ per formula unit, formation energy -1138 kJ/mol

SmNi9Si2
Space group I4_1/amd (No. 141), 48 atoms in the conventional cell, origin choice 2
Cell: a = 9.746 Å, c = 6.165 Å
Sm ×4 at 0.0000 0.7500 0.6250
Si ×8 at 0.5000 0.0000 0.5000
Ni ×4 at 0.5000 0.7500 0.3750
Ni ×32 at 0.2031 0.6259 0.9367
Volume 146.4 Å³ per formula unit, formation energy -533 kJ/mol